Relaxed crystal structures (calculated, machine-learned potential, ±0.07 eV/atom)

### BaSiC
Space group P2_1/c (No. 14), 24 atoms in the conventional cell
Cell: a = 6.432 Å, b = 8.318 Å, c = 11.126 Å, β = 106.10 °
Ba ×4 at 0.0697 0.9644 0.3040; neighbours 2 C at 2.82–2.92 Å, 7 Si at 3.28–4.03 Å, 9 Ba at 4.00–5.16 Å
Ba ×4 at 0.5428 0.1851 0.8998; neighbours 4 C at 2.82–3.27 Å, 6 Si at 3.29–3.97 Å, 9 Ba at 3.93–5.26 Å
Si ×4 at 0.6435 0.5994 0.9046; neighbours 2 C at 2.02–2.04 Å, 1 Si at 2.36 Å, 6 Ba at 3.28–3.59 Å
Si ×4 at 0.9012 0.7936 0.0045; neighbours 2 C at 1.98–2.02 Å, 1 Si at 2.36 Å, 7 Ba at 3.32–4.03 Å
C ×4 at 0.7696 0.7757 0.8219; neighbours 1 C at 1.44 Å, 2 Si at 1.98–2.02 Å, 3 Ba at 2.82–2.92 Å
C ×4 at 0.3854 0.1579 0.1200; neighbours 1 C at 1.44 Å, 2 Si at 2.02–2.04 Å, 3 Ba at 2.91–3.27 Å
Volume 71.5 Å³ per formula unit, formation energy 0.024 eV/atom

### Au3Pb
Space group Fm-3m (No. 225), 16 atoms in the conventional cell
Cell: a = 6.742 Å
Pb ×4 at 0.0000 0.5000 0.0000; neighbours 14 Au at 2.92–3.37 Å
Au ×8 at 0.7500 0.2500 0.2500; neighbours 10 Au at 2.92–3.37 Å, 4 Pb at 2.92 Å
Au ×4 at 0.0000 0.5000 0.5000; neighbours 8 Au at 2.92 Å, 6 Pb at 3.37 Å
Volume 76.6 Å³ per formula unit, formation energy 0.140 eV/atom
Same arrangement of atoms: CaAg3, Cu3Sn, K3Ir, Ta3Pt

### CdEuO3
Space group Amm2 (No. 38), 10 atoms in the conventional cell
Cell: a = 3.623 Å, b = 4.277 Å, c = 11.103 Å
Eu ×2 at 0.5000 0.0000 0.6585; neighbours 6 O at 2.23–2.39 Å
Cd ×2 at 0.0000 0.5000 0.4644; neighbours 5 O at 2.10–2.23 Å
O ×2 at 0.0000 0.0000 0.5188; neighbours 2 Cd at 2.22 Å, 2 Eu at 2.39 Å
O ×2 at 0.5000 0.5000 0.5821; neighbours 2 Cd at 2.23 Å, 2 Eu at 2.30 Å
O ×2 at 0.0000 0.5000 0.2754; neighbours 1 Cd at 2.10 Å, 2 Eu at 2.23 Å
Volume 86.0 Å³ per formula unit, formation energy -1.894 eV/atom

### Th7Os3
Space group P6_3mc (No. 186), 20 atoms in the conventional cell
Cell: a = 9.988 Å, c = 6.273 Å
Th ×6 at 0.4600 0.5400 0.2951; neighbours 4 Os at 2.87–3.53 Å, 11 Th at 3.43–3.86 Å
Th ×6 at 0.2519 0.1259 0.5050; neighbours 4 Os at 2.88–3.59 Å, 11 Th at 3.62–3.84 Å
Th ×2 at 0.6667 0.3333 0.2879; neighbours 3 Os at 2.93 Å, 12 Th at 3.57–3.86 Å
Os ×6 at 0.8126 0.6253 0.0513; neighbours 9 Th at 2.87–3.59 Å
Volume 271.0 Å³ per formula unit, formation energy -0.235 eV/atom
Same arrangement of atoms: Ho7Rh3, Pr7Rh3, Sc7P3, Ce7Pt3